Crystal structures (calculated, ±5 kJ/mol per atom)

### Ba3TiNb4O15
Space group Pc (No. 7), 46 atoms in the conventional cell
Cell: a = 4.012 Å, b = 12.501 Å, c = 12.509 Å, β = 90.00 °
Ba ×2 at 0.0319 0.2474 0.4962
Ba ×2 at 0.0461 0.0613 0.8419
Ba ×2 at 0.0514 0.4037 0.1890
Ti ×2 at 0.5070 0.1735 0.2901
Nb ×2 at 0.5104 0.3255 0.7189
Nb ×2 at 0.5162 0.4617 0.4291
Nb ×2 at 0.5158 0.0363 0.5811
Nb ×2 at 0.6037 0.2474 0.0049
O ×2 at 0.0677 0.1756 0.2898
O ×2 at 0.0517 0.3274 0.7043
O ×2 at 0.0531 0.4588 0.4183
O ×2 at 0.0513 0.0405 0.5730
O ×2 at 0.0592 0.2469 0.9971
O ×2 at 0.5533 0.9082 0.4909
O ×2 at 0.5546 0.5960 0.5051
O ×2 at 0.5593 0.2530 0.1542
O ×2 at 0.5512 0.2395 0.8406
O ×2 at 0.5536 0.1085 0.4269
O ×2 at 0.5498 0.3887 0.5641
O ×2 at 0.5552 0.3229 0.3533
O ×2 at 0.5514 0.1818 0.6345
O ×2 at 0.5524 0.9697 0.7173
O ×2 at 0.5549 0.5337 0.2795
Volume 313.7 Å³ per formula unit, formation energy -7029 kJ/mol

### RuRh4
Space group R-3m (No. 166), 15 atoms in the conventional cell
Cell: a = 2.675 Å, c = 32.820 Å
Ru ×3 at 0.6667 0.3333 0.3333
Rh ×6 at 0.0000 0.0000 0.3991
Rh ×6 at 0.3333 0.6667 0.4667
Volume 67.8 Å³ per formula unit, formation energy 6 kJ/mol
Same arrangement of atoms: OsPt4, BaSr4, Pb4Bi, NbPt4

### MgFe6O6F6
Space group Pm (No. 6), 19 atoms in the conventional cell
Cell: a = 4.896 Å, b = 3.018 Å, c = 13.986 Å, β = 91.90 °
Mg ×1 at 0.4891 0.5000 0.9995
Fe ×1 at 0.9892 0.5000 0.0016
Fe ×1 at 0.9745 0.5000 0.3420
Fe ×1 at 0.9948 0.5000 0.6549
Fe ×1 at 0.4110 0.0000 0.1889
Fe ×1 at 0.5495 0.0000 0.4961
Fe ×1 at 0.5772 0.0000 0.8119
O ×1 at 0.8286 0.0000 0.5985
O ×1 at 0.7340 0.0000 0.9454
O ×1 at 0.7493 0.5000 0.7644
O ×1 at 0.6866 0.5000 0.4338
O ×1 at 0.2480 0.5000 0.2386
O ×1 at 0.2483 0.0000 0.0537
F ×1 at 0.7532 0.0000 0.2688
F ×1 at 0.6881 0.5000 0.1181
F ×1 at 0.3274 0.5000 0.5697
F ×1 at 0.3022 0.5000 0.8778
F ×1 at 0.1954 0.0000 0.4119
F ×1 at 0.2397 0.0000 0.7245
Volume 206.6 Å³ per formula unit, formation energy -3917 kJ/mol

### KTiCl3
Space group P3 (No. 143), 30 atoms in the conventional cell
Cell: a = 11.951 Å, c = 6.196 Å
K ×3 at 0.3384 0.3264 0.7157
K ×3 at 0.9952 0.3391 0.2144
Ti ×1 at 0.6667 0.3333 0.5515
Ti ×1 at 0.3333 0.6667 0.8458
Ti ×1 at 0.3333 0.6667 0.3449
Ti ×1 at 0.6667 0.3333 0.0517
Ti ×1 at 0.0000 0.0000 0.3507
Ti ×1 at 0.0000 0.0000 0.8489
Cl ×3 at 0.1836 0.1406 0.0993
Cl ×3 at 0.1492 0.5275 0.5946
Cl ×3 at 0.5168 0.8112 0.0948
Cl ×3 at 0.8384 0.4957 0.3023
Cl ×3 at 0.8169 0.8544 0.5991
Cl ×3 at 0.8292 0.3244 0.8024
Volume 127.7 Å³ per formula unit, formation energy -950 kJ/mol

### TiP4Cl24
Space group Pmc2_1 (No. 26), 116 atoms in the conventional cell
Cell: a = 13.766 Å, b = 14.289 Å, c = 14.394 Å
Ti ×2 at 0.0000 0.8754 0.2463
Ti ×2 at 0.5000 0.4935 0.3740
P ×2 at 0.0000 0.3757 0.2543
P ×4 at 0.2496 0.2544 0.9998
P ×4 at 0.2531 0.3756 0.6270
P ×4 at 0.2472 0.1231 0.3740
P ×2 at 0.5000 0.9983 0.1250
Cl ×2 at 0.0000 0.2598 0.1598
Cl ×2 at 0.0000 0.4710 0.1384
Cl ×2 at 0.0000 0.2818 0.3704
Cl ×2 at 0.0000 0.4924 0.3494
Cl ×2 at 0.0000 0.2242 0.6168
Cl ×2 at 0.0000 0.0263 0.8765
Cl ×2 at 0.0000 0.2550 0.8461
Cl ×4 at 0.1542 0.3765 0.2548
Cl ×4 at 0.1685 0.8755 0.2461
Cl ×4 at 0.1690 0.3728 0.7341
Cl ×4 at 0.1644 0.1195 0.2660
Cl ×4 at 0.1675 0.8750 0.9852
Cl ×4 at 0.1718 0.3781 0.5162
Cl ×4 at 0.1681 0.3647 0.9948
Cl ×4 at 0.1667 0.8552 0.5024
Cl ×4 at 0.3341 0.7482 0.3925
Cl ×4 at 0.3294 0.7406 0.6107
Cl ×4 at 0.3289 0.2343 0.3714
Cl ×4 at 0.3318 0.7370 0.1250
Cl ×4 at 0.3371 0.5167 0.1280
Cl ×4 at 0.3306 0.0142 0.3756
Cl ×4 at 0.3316 0.5068 0.8725
Cl ×4 at 0.3456 0.9978 0.1254
Cl ×2 at 0.5000 0.3643 0.4741
Cl ×2 at 0.5000 0.5949 0.5009
Cl ×2 at 0.5000 0.3874 0.2471
Cl ×2 at 0.5000 0.6251 0.2748
Cl ×2 at 0.5000 0.8817 0.0314
Cl ×2 at 0.5000 0.9019 0.2404
Cl ×2 at 0.5000 0.0939 0.0091
Cl ×2 at 0.5000 0.1150 0.2186
Cl ×2 at 0.0000 0.0053 0.1436
Volume 707.8 Å³ per formula unit, formation energy -2644 kJ/mol

### TmTaO4
Space group P2/c (No. 13), 12 atoms in the conventional cell
Cell: a = 5.065 Å, b = 5.400 Å, c = 5.256 Å, β = 96.47 °
Tm ×2 at 0.5000 0.2338 0.7500
Ta ×2 at 0.0000 0.3038 0.2500
O ×4 at 0.2339 0.4367 0.0055
O ×4 at 0.7489 0.9191 0.5972
Volume 71.4 Å³ per formula unit, formation energy -2072 kJ/mol